Crystal structures (calculated, machine-learned potential, ±5 kJ/mol per atom)

### Pu
Space group Fm-3m (No. 225), 4 atoms in the conventional cell
Cell: a = 4.685 Å
Pu ×4 at 0.0000 0.0000 0.0000
Volume 25.7 Å³ per formula unit, formation energy 0 kJ/mol

---

### Sr4PtN4
Space group P-1 (No. 2), 18 atoms in the conventional cell
Cell: a = 6.200 Å, b = 6.397 Å, c = 8.882 Å, α = 89.23 °, β = 70.99 °, γ = 74.83 °
Sr ×2 at 0.7202 0.7954 0.8501
Sr ×2 at 0.1764 0.6980 0.0107
Sr ×2 at 0.0298 0.7428 0.4082
Sr ×2 at 0.5929 0.2232 0.3808
Pt ×2 at 0.6100 0.7304 0.2360
N ×2 at 0.2915 0.9892 0.3807
N ×2 at 0.7295 0.9678 0.1245
N ×2 at 0.4165 0.5168 0.2163
N ×2 at 0.1276 0.5242 0.7571
Volume 160.2 Å³ per formula unit, formation energy -272 kJ/mol

---

### Nb3S4
Space group P-3m1 (No. 164), 7 atoms in the conventional cell
Cell: a = 3.276 Å, c = 12.642 Å
Nb ×2 at 0.0000 0.0000 0.7388
Nb ×1 at 0.0000 0.0000 0.0000
S ×2 at 0.3333 0.6667 0.8679
S ×2 at 0.6667 0.3333 0.3855
Volume 117.5 Å³ per formula unit, formation energy -832 kJ/mol

---

### Na10Ca2Ti6Si7S5O48
Space group P1 (No. 1), 234 atoms in the conventional cell
Cell: a = 8.828 Å, b = 15.268 Å, c = 21.900 Å, α = 89.67 °, β = 89.65 °, γ = 89.94 °
Na: neighbours 5 to 8 O at 2.18–3.02 Å
Ca: neighbours 6 O at 2.15–2.42 Å
Ti: neighbours 6 O at 1.77–2.39 Å
Si: neighbours 4 O at 1.56–1.68 Å
S: neighbours 4 O at 1.44–1.52 Å
O: neighbours 0 to 1 S at 1.44–1.52 Å, 0 to 1 Ti at 1.77–2.39 Å, 0 to 3 Na at 2.18–3.02 Å, 0 to 1 Si at 1.56–1.68 Å, 0 to 1 Ca at 2.15–2.42 Å
Volume 983.9 Å³ per formula unit, formation energy -19772 kJ/mol

---

### NaYF4
Space group P4/mmm (No. 123), 6 atoms in the conventional cell
Cell: a = 3.775 Å, c = 5.433 Å
Na ×1 at 0.5000 0.5000 0.0000
Y ×1 at 0.0000 0.0000 0.5000
F ×4 at 0.0000 0.5000 0.7317
Volume 77.4 Å³ per formula unit, formation energy -2320 kJ/mol

---

### LiCrVO4
Space group P1 (No. 1), 21 atoms in the conventional cell
Cell: a = 5.128 Å, b = 5.763 Å, c = 7.562 Å, α = 98.68 °, β = 108.39 °, γ = 92.38 °
Li ×1 at 0.0050 0.9961 0.0039
Li ×1 at 0.6722 0.6611 0.6663
Li ×1 at 0.3231 0.3458 0.3260
V ×1 at 0.5251 0.2646 0.9886
V ×1 at 0.2008 0.9234 0.6608
V ×1 at 0.7964 0.0704 0.3419
Cr ×1 at 0.4837 0.7539 0.0066
Cr ×1 at 0.1456 0.4167 0.6722
Cr ×1 at 0.8459 0.5797 0.3269
O ×1 at 0.5671 0.9605 0.8383
O ×1 at 0.5472 0.4690 0.8390
O ×1 at 0.2320 0.6261 0.5100
O ×1 at 0.2037 0.1313 0.5061
O ×1 at 0.8654 0.8135 0.1684
O ×1 at 0.8937 0.2812 0.1794
O ×1 at 0.1003 0.7165 0.8173
O ×1 at 0.1385 0.1856 0.8372
O ×1 at 0.7881 0.8657 0.4952
O ×1 at 0.7676 0.3710 0.4937
O ×1 at 0.4619 0.5197 0.1632
O ×1 at 0.4369 0.0484 0.1589
Volume 69.6 Å³ per formula unit, formation energy -1614 kJ/mol